## Relaxed crystal structure (calculated, from a machine-learned potential, ±0.03 eV per atom)

### MgMn6O10F2
Space group P1 (No. 1), 19 atoms in the conventional cell
Cell: a = 5.007 Å, b = 5.595 Å, c = 7.304 Å, α = 81.52 °, β = 84.95 °, γ = 81.24 °
Mg ×1 at 0.5026 0.5112 0.4970; neighbours 1 F at 1.90 Å, 5 O at 1.95–2.11 Å
Mn ×1 at 0.4776 0.4970 0.9907; neighbours 6 O at 1.89–2.60 Å
Mn ×1 at 0.5502 0.8843 0.6916; neighbours 5 O at 1.90–2.03 Å
Mn ×1 at 0.4694 0.1334 0.3114; neighbours 4 O at 1.86–1.96 Å, 1 F at 2.16 Å
Mn ×1 at 0.0034 0.3282 0.6736; neighbours 5 O at 1.83–2.05 Å, 1 F at 2.16 Å, 1 Mn at 2.70 Å
Mn ×1 at 0.9843 0.6569 0.3156; neighbours 4 O at 1.74–1.95 Å, 2 F at 1.99–2.02 Å
Mn ×1 at 0.9906 0.0044 0.9865; neighbours 5 O at 1.78–1.94 Å, 1 F at 2.01 Å, 1 Mn at 2.70 Å
O ×1 at 0.8729 0.3765 0.4252; neighbours 2 Mn at 1.80–1.95 Å, 1 Mg at 1.95 Å
O ×1 at 0.8586 0.0227 0.7661; neighbours 3 Mn at 1.78–1.98 Å
O ×1 at 0.8596 0.7033 0.0958; neighbours 3 Mn at 1.74–2.60 Å
O ×1 at 0.6610 0.1823 0.0815; neighbours 3 Mn at 1.86–1.92 Å
O ×1 at 0.6502 0.5386 0.7464; neighbours 3 Mn at 1.91–2.05 Å, 1 Mg at 2.06 Å
O ×1 at 0.6569 0.8342 0.4241; neighbours 3 Mn at 1.90–2.03 Å, 1 Mg at 2.05 Å
O ×1 at 0.3681 0.1818 0.5660; neighbours 3 Mn at 1.92–2.03 Å, 1 Mg at 2.04 Å
O ×1 at 0.3348 0.4803 0.2476; neighbours 3 Mn at 1.94–1.96 Å, 1 Mg at 2.11 Å
O ×1 at 0.3263 0.8235 0.9123; neighbours 3 Mn at 1.89 Å
O ×1 at 0.1350 0.2910 0.9029; neighbours 3 Mn at 1.83–2.39 Å
F ×1 at 0.1468 0.6662 0.5569; neighbours 1 Mg at 1.90 Å, 2 Mn at 2.02–2.16 Å
F ×1 at 0.1380 0.9675 0.2374; neighbours 3 Mn at 1.99–2.16 Å
Volume 199.6 Å³ per formula unit, formation energy -40.25 eV per formula unit